Relaxed crystal structure (computed, ±5 kJ/mol per atom)

H7SbBr6O3
Space group P2_1/c (No. 14), 68 atoms in the conventional cell
Cell: a = 7.003 Å, b = 13.551 Å, c = 12.662 Å, β = 93.11 °
Sb ×4 at 0.1924 0.6355 0.8098; neighbours 6 Br at 2.53–2.58 Å
H ×4 at 0.7511 0.4194 0.6413; neighbours 1 O at 0.97 Å
H ×4 at 0.5866 0.4733 0.6936; neighbours 1 O at 0.97 Å
H ×4 at 0.6652 0.5594 0.5488; neighbours 1 O at 0.99 Å
H ×4 at 0.5420 0.5985 0.4456; neighbours 1 O at 0.99 Å
H ×4 at 0.7059 0.6792 0.5087; neighbours 1 O at 1.06 Å
H ×4 at 0.7802 0.8200 0.4800; neighbours 1 O at 0.97 Å
H ×4 at 0.8976 0.7720 0.5731; neighbours 1 O at 0.97 Å
Br ×4 at 0.2821 0.6874 0.9980; neighbours 1 Sb at 2.53 Å
Br ×4 at 0.8909 0.5498 0.8675; neighbours 1 Sb at 2.55 Å
Br ×4 at 0.3769 0.4750 0.8392; neighbours 1 Sb at 2.55 Å
Br ×4 at 0.0978 0.5829 0.6197; neighbours 1 Sb at 2.56 Å
Br ×4 at 0.4895 0.7197 0.7461; neighbours 1 Sb at 2.54 Å
Br ×4 at 0.0056 0.7980 0.7821; neighbours 1 Sb at 2.58 Å
O ×4 at 0.6366 0.4582 0.6252; neighbours 2 H at 0.97 Å
O ×4 at 0.6632 0.6062 0.4888; neighbours 3 H at 0.99–1.06 Å
O ×4 at 0.7727 0.7722 0.5366; neighbours 2 H at 0.97 Å
Volume 300.0 Å³ per formula unit, formation energy -1350 kJ/mol